# LiFeP4O12 polymorphs (computed, from a machine-learned potential, ±12 kJ/mol)

1) P2_1/c, 213.7 Å³ per formula unit, energy above the lowest 65.8 kJ/mol; a = 9.448 Å, b = 9.726 Å, c = 10.559 Å, β = 118.2 °
   Li: 4 O at 1.88–1.97 Å
   Fe: 6 O at 1.91–2.50 Å
   P: 4 O at 1.46–1.61 Å
   O: 1 to 2 P at 1.46–1.61 Å, 0 to 2 Li at 1.88–1.97 Å, 0 to 1 Fe at 1.91–2.50 Å
2) Pbcn, 236.9 Å³ per formula unit, energy above the lowest 0.0 kJ/mol; a = 12.567 Å, b = 8.225 Å, c = 9.168 Å
   Li: 4 O at 1.88–2.04 Å
   Fe: 6 O at 1.97–2.00 Å
   P: 4 O at 1.46–1.60 Å
   O: 1 to 2 P at 1.46–1.60 Å, 0 to 1 Fe at 1.97–2.00 Å, 0 to 1 Li at 1.88–2.04 Å
3) Pbcn, 223.3 Å³ per formula unit, energy above the lowest 68.9 kJ/mol; a = 12.833 Å, b = 7.317 Å, c = 9.511 Å
   Li: 6 O at 1.86–2.39 Å
   Fe: 6 O at 1.93–2.05 Å
   P: 4 O at 1.46–1.60 Å
   O: 1 to 2 P at 1.46–1.60 Å, 0 to 1 Fe at 1.93–2.05 Å, 0 to 1 Li at 1.86–2.39 Å
4) C2/c, 220.1 Å³ per formula unit, energy above the lowest 63.3 kJ/mol; a = 15.187 Å, b = 7.243 Å, c = 9.486 Å, β = 122.5 °
   Li: 6 O at 1.86–2.37 Å
   Fe: 6 O at 1.99–2.04 Å
   P: 4 O at 1.46–1.59 Å
   O: 1 to 2 P at 1.46–1.59 Å, 0 to 1 Fe at 1.99–2.04 Å, 0 to 1 Li at 1.86–2.37 Å

---

# LiFePO4F polymorphs (±5 kJ/mol)

A) Pnna, 104.1 Å³ per formula unit, energy above the lowest 43.2 kJ/mol; a = 12.701 Å, b = 10.509 Å, c = 6.241 Å
   Li: 2 to 4 O at 1.96–2.23 Å, 0 to 2 F at 2.00 Å
   Fe: 4 O at 1.91–2.01 Å, 2 F at 1.99–2.04 Å
   P: 4 O at 1.50–1.56 Å
   O: 1 P at 1.50–1.56 Å, 0 to 2 Li at 1.96–2.23 Å, 1 Fe at 1.91–2.01 Å
   F: 2 Fe at 1.99–2.04 Å, 1 Li at 2.00 Å

B) P-1, 85.4 Å³ per formula unit, energy above the lowest 0.0 kJ/mol; a = 5.113 Å, b = 5.271 Å, c = 7.229 Å, α = 106.7 °, β = 108.8 °, γ = 98.1 °
   Li: 1 F at 1.89 Å, 4 O at 2.01–2.19 Å
   Fe: 4 O at 1.92–2.01 Å, 2 F at 1.97 Å
   P: 4 O at 1.52–1.55 Å
   O: 1 P at 1.52–1.55 Å, 1 Fe at 1.92–2.01 Å, 0 to 2 Li at 2.01–2.19 Å
   F: 1 Li at 1.89 Å, 2 Fe at 1.97 Å